Lowest-energy products of mixtures of solids, 0 K (computed)

RbBr + YbBr3: no products of lower energy found

2 PbO2 + 4 B2O3 = O2 + 2 PbB4O7
Formation energies (kcal/mol): PbO2 -64.9; B2O3 -309.5; O2 0.0; PbB4O7 -697.3.
ΔE = 1×(0.0) + 2×(-697.3) − 2×(-64.9) − 4×(-309.5) ≈ -27 ± 12 kcal/mol

WSe2 + HgSe: no products of lower energy found

6 HF + 2 Ga = 3 H2 + 2 GaF3
Formation energies (kcal/mol): HF -75.5; Ga 0.0; H2 0.0; GaF3 -271.3.
ΔE = 3×(0.0) + 2×(-271.3) − 6×(-75.5) − 2×(0.0) ≈ -90 ± 17 kcal/mol

Gd2Te3 + Os: no products of lower energy found

AcCl3 + AsCl3: no products of lower energy found

---

SnBr4 + LiBr: no products of lower energy found
BaBr2 + Tm: no products of lower energy found
TlF + MnF2 ⟶ TlMnF3   -0.25 ± 0.04 eV
AlCl3 + Ag: no products of lower energy found
2 Ga2Te3 + Tl2Te3 ⟶ Ga2Te5 + 2 TlGaTe2   -0.60 ± 0.5 eV
Pr2O3 + 2 Tm ⟶ 2 Pr + Tm2O3   -1.06 ± 0.14 eV
CuO + Re2O7: no products of lower energy found
FeCl3 + TiCl4: no products of lower energy found